Polymorphs of BaEuYBiO6 (calculated, from a machine-learned potential, ±7 meV/atom)

1) F-43m, 152.9 Å³ per formula unit, energy above the lowest 42 meV/atom; a = 8.489 Å
   Ba: 12 O at 3.00 Å
   Eu: 12 O at 3.00 Å
   Y: 6 O at 2.19 Å
   Bi: 6 O at 2.06 Å
   O: 1 Bi at 2.06 Å, 1 Y at 2.19 Å, 2 Eu at 3.00 Å, 2 Ba at 3.00 Å
2) P-1, 150.9 Å³ per formula unit, energy above the lowest 0 meV/atom; a = 5.973 Å, b = 5.986 Å, c = 8.440 Å, α = 89.9 °, β = 89.8 °, γ = 89.8 °
   Ba: 12 O at 2.69–3.57 Å
   Eu: 8 O at 2.54–3.09 Å
   Y: 6 O at 2.21–2.24 Å
   Bi: 6 O at 2.08–2.10 Å
   O: 1 Bi at 2.08–2.10 Å, 1 Y at 2.21–2.24 Å, 2 Ba at 2.69–3.57 Å, 1 to 2 Eu at 2.54–3.09 Å

* * *

Polymorphs of BaEuYSbO6

A) P-1, 143.0 Å³ per formula unit, energy above the lowest 0 meV/atom
   Ba: 12 O at 2.77–3.37 Å
   Eu: 12 O at 2.60–3.29 Å
   Y: 6 O at 2.20–2.23 Å
   Sb: 6 O at 1.97 Å
   O: 1 Sb at 1.97 Å, 1 Y at 2.20–2.23 Å, 2 Ba at 2.77–3.37 Å, 2 Eu at 2.60–3.29 Å

B) F-43m, 144.1 Å³ per formula unit, energy above the lowest 15 meV/atom
   Ba: 12 O at 2.94 Å
   Eu: 12 O at 2.94 Å
   Y: 6 O at 2.19 Å
   Sb: 6 O at 1.97 Å
   O: 1 Sb at 1.97 Å, 1 Y at 2.19 Å, 2 Eu at 2.94 Å, 2 Ba at 2.94 Å